Crystal structures (computed, ±0.05 eV/atom)

LaNdAl6
Space group P-6m2 (No. 187), 8 atoms in the conventional cell
Cell: a = 6.546 Å, c = 4.590 Å
La ×1 at 0.3333 0.6667 0.5000; neighbours 12 Al at 3.18–3.29 Å, 6 Nd at 4.42 Å, 2 La at 4.59 Å
Nd ×1 at 0.6667 0.3333 0.0000; neighbours 12 Al at 3.16–3.29 Å, 6 La at 4.42 Å, 2 Nd at 4.59 Å
Al ×3 at 0.8583 0.1417 0.5000; neighbours 6 Al at 2.78 Å, 2 Nd at 3.16 Å, 2 La at 3.29 Å
Al ×3 at 0.1394 0.8606 0.0000; neighbours 6 Al at 2.74–2.79 Å, 2 La at 3.18 Å, 2 Nd at 3.29 Å
Volume 170.3 Å³ per formula unit, formation energy -0.488 eV/atom

---

LaNi2Al3
Space group Cmcm (No. 63), 24 atoms in the conventional cell
Cell: a = 10.144 Å, b = 7.824 Å, c = 5.119 Å
La ×4 at 0.5000 0.3452 0.7500; neighbours 11 Al at 3.17–3.56 Å, 8 Ni at 3.51–3.62 Å, 4 La at 3.52–5.12 Å
Al ×4 at 0.5000 0.9397 0.7500; neighbours 4 Ni at 2.45 Å, 4 Al at 2.62–2.73 Å, 3 La at 3.17–3.39 Å
Al ×8 at 0.3032 0.7223 0.7500; neighbours 4 Ni at 2.40–2.52 Å, 3 Al at 2.62–2.81 Å, 4 La at 3.22–3.56 Å
Ni ×8 at 0.7990 0.5000 0.0000; neighbours 6 Al at 2.40–2.52 Å, 2 Ni at 2.56 Å, 4 La at 3.51–3.62 Å
Volume 101.6 Å³ per formula unit, formation energy -0.636 eV/atom

---

La2NiAl7
Space group I4_1md (No. 109), 40 atoms in the conventional cell
Cell: a = 6.108 Å, c = 21.416 Å
La ×4 at 0.0000 0.5000 0.0039; neighbours 15 Al at 3.18–3.96 Å, 2 Ni at 3.39 Å, 4 La at 4.32 Å
La ×4 at 0.5000 0.0000 0.0010; neighbours 14 Al at 3.20–3.46 Å, 3 Ni at 3.36–3.95 Å, 4 La at 4.32 Å
Al ×4 at 0.5000 0.0000 0.2953; neighbours 1 Ni at 2.35 Å, 4 Al at 2.74 Å, 4 La at 3.18–3.20 Å
Al ×4 at 0.0000 0.5000 0.1890; neighbours 5 Al at 2.56–2.64 Å, 5 La at 3.33–3.96 Å
Al ×16 at 0.7282 0.7569 0.1274; neighbours 1 Ni at 2.39 Å, 5 Al at 2.64–2.97 Å, 4 La at 3.39–3.49 Å
Al ×4 at 0.0000 0.5000 0.3084; neighbours 5 Al at 2.56–2.67 Å, 4 La at 3.27–3.29 Å
Ni ×4 at 0.5000 0.0000 0.1854; neighbours 5 Al at 2.35–2.39 Å, 5 La at 3.36–3.95 Å
Volume 199.7 Å³ per formula unit, formation energy -0.534 eV/atom

---

NiLa3AlS7
Space group P6_3 (No. 173), 24 atoms in the conventional cell
Cell: a = 10.106 Å, c = 5.989 Å
La ×6 at 0.1413 0.3729 0.7268; neighbours 8 S at 2.87–3.50 Å
Al ×2 at 0.3333 0.6667 0.1482; neighbours 4 S at 2.20–2.24 Å
Ni ×2 at 0.0000 0.0000 0.5125; neighbours 6 S at 2.47–2.53 Å
S ×6 at 0.0868 0.2267 0.2704; neighbours 2 Ni at 2.47–2.53 Å, 4 La at 2.88–3.50 Å
S ×6 at 0.4198 0.5192 0.0048; neighbours 1 Al at 2.24 Å, 3 La at 2.87–3.01 Å
S ×2 at 0.3333 0.6667 0.5150; neighbours 1 Al at 2.20 Å, 3 La at 2.90 Å
Volume 264.9 Å³ per formula unit, formation energy -1.947 eV/atom
Same arrangement of atoms: NiLa3InS7, Dy3MnAlS7, CoDy3AlS7, ZnCe3AlS7